Relaxed crystal structures (computed, machine-learned potential, ±0.05 eV/atom)

Mg14AlSb
Space group P-6m2 (No. 187), 16 atoms in the conventional cell
Cell: a = 6.303 Å, c = 10.298 Å
Mg ×3 at 0.6651 0.8326 0.0000; neighbours 10 Mg at 3.12–3.17 Å, 2 Al at 3.15 Å
Mg ×3 at 0.6661 0.8330 0.5000; neighbours 10 Mg at 3.14–3.19 Å, 2 Sb at 3.15 Å
Mg ×6 at 0.8337 0.1663 0.2454; neighbours 10 Mg at 3.12–3.19 Å, 1 Al at 3.12 Å, 1 Sb at 3.19 Å
Mg ×2 at 0.3333 0.6667 0.2508; neighbours 12 Mg at 3.14 Å
Al ×1 at 0.6667 0.3333 0.0000; neighbours 12 Mg at 3.12–3.15 Å
Sb ×1 at 0.6667 0.3333 0.5000; neighbours 12 Mg at 3.15–3.19 Å
Volume 354.3 Å³ per formula unit, formation energy -0.033 eV/atom
Same arrangement of atoms: LiMg14W, Mg14CeNi, Mg14MnAl, Mg14VBi

Mg16ScAl12
Space group I-43m (No. 217), 58 atoms in the conventional cell
Cell: a = 10.459 Å
Mg ×24 at 0.8573 0.1427 0.4609; neighbours 5 Al at 2.86–3.16 Å, 8 Mg at 3.03–3.51 Å
Mg ×8 at 0.8252 0.1748 0.1748; neighbours 6 Mg at 3.03–3.51 Å, 6 Al at 3.09 Å, 1 Sc at 3.17 Å
Sc ×2 at 0.0000 0.0000 0.0000; neighbours 4 Mg at 3.17 Å, 12 Al at 3.18 Å
Al ×24 at 0.5901 0.4099 0.2243; neighbours 3 Al at 2.66–2.74 Å, 7 Mg at 2.86–3.16 Å, 1 Sc at 3.18 Å
Volume 572.1 Å³ per formula unit, formation energy -0.068 eV/atom
Same arrangement of atoms: Mg16NdAl12, Mg16LaAl12, Mg16YAl12, Mg16UAl12

MgSc2Al
Space group Fm-3m (No. 225), 16 atoms in the conventional cell
Cell: a = 6.900 Å
Mg ×4 at 0.5000 0.5000 0.0000; neighbours 8 Sc at 2.99 Å
Sc ×8 at 0.2500 0.7500 0.7500; neighbours 4 Al at 2.99 Å, 4 Mg at 2.99 Å, 6 Sc at 3.45 Å
Al ×4 at 0.0000 0.5000 0.0000; neighbours 8 Sc at 2.99 Å
Volume 82.1 Å³ per formula unit, formation energy -0.300 eV/atom
Same arrangement of atoms: Sc2NiCu, Ce2AgSn, Zr2CuGa, MgHo2Tl